## Polymorphs of YZr3F15 (calculated, ±3 kcal/mol)

a) P-1, 246.7 Å³ per formula unit, energy above the lowest 0.0 kcal/mol
   Y: 8 F at 2.21–2.31 Å
   Zr: 6 to 8 F at 1.98–2.27 Å
   F: 1 to 2 Zr at 1.98–2.27 Å, 0 to 1 Y at 2.21–2.31 Å
b) C2/c, 246.7 Å³ per formula unit, energy above the lowest 0.7 kcal/mol
   Y: 8 F at 2.22–2.29 Å
   Zr: 6 to 8 F at 1.98–2.27 Å
   F: 1 to 2 Zr at 1.98–2.27 Å, 0 to 1 Y at 2.22–2.29 Å

---

## Polymorphs of Y4Zr3O12

a) P-1, 246.7 Å³ per formula unit, energy above the lowest 2.9 kcal/mol; a = 6.338 Å, b = 6.411 Å, c = 12.706 Å, α = 99.3 °, β = 99.2 °, γ = 99.4 °
   Y: 7 O at 2.18–2.60 Å
   Zr: 6 to 7 O at 2.06–2.89 Å
   O: 1 to 3 Zr at 2.06–2.89 Å, 1 to 3 Y at 2.18–2.60 Å
b) P-1, 248.6 Å³ per formula unit, energy above the lowest 0.0 kcal/mol; a = 6.292 Å, b = 6.346 Å, c = 6.518 Å, α = 99.9 °, β = 98.5 °, γ = 99.6 °
   Y: 7 O at 2.21–2.52 Å
   Zr: 6 O at 2.05–2.19 Å
   O: 1 to 2 Zr at 2.05–2.19 Å, 1 to 3 Y at 2.21–2.52 Å
c) P1, 245.6 Å³ per formula unit, energy above the lowest 2.4 kcal/mol; a = 6.351 Å, b = 6.358 Å, c = 6.363 Å, α = 98.8 °, β = 99.3 °, γ = 99.7 °
   Y: 7 O at 2.20–2.66 Å
   Zr: 6 to 7 O at 2.05–2.51 Å
   O: 1 to 3 Zr at 2.05–2.51 Å, 1 to 3 Y at 2.20–2.66 Å